Crystal structures (computed, machine-learned potential, ±3 kJ/mol per atom)

### Cs2TaCl6
Space group Fm-3m (No. 225), 36 atoms in the conventional cell
Cell: a = 10.189 Å
Cs ×8 at 0.2500 0.7500 0.2500; neighbours 12 Cl at 3.60 Å
Ta ×4 at 0.0000 0.0000 0.0000; neighbours 6 Cl at 2.41 Å
Cl ×24 at 0.2366 0.0000 0.0000; neighbours 1 Ta at 2.41 Å, 4 Cs at 3.60 Å
Volume 264.5 Å³ per formula unit, formation energy -1704 kJ/mol
Same arrangement of atoms: Tl2PtCl6, Sr2OsH6, Cs2SnI6, Cs2MnCl6

### CsTaCl6
Space group C2/c (No. 15), 32 atoms in the conventional cell
Cell: a = 12.032 Å, b = 6.202 Å, c = 12.144 Å, β = 101.52 °
Cs ×4 at 0.5000 0.3935 0.2500; neighbours 12 Cl at 3.54–3.62 Å
Ta ×4 at 0.2500 0.7500 0.0000; neighbours 6 Cl at 2.35 Å
Cl ×8 at 0.4202 0.8935 0.1032; neighbours 1 Ta at 2.35 Å, 2 Cs at 3.61 Å
Cl ×8 at 0.2150 0.5842 0.1638; neighbours 1 Ta at 2.35 Å, 2 Cs at 3.54–3.58 Å
Cl ×8 at 0.1511 0.9416 0.5380; neighbours 1 Ta at 2.35 Å, 2 Cs at 3.59–3.62 Å
Volume 222.0 Å³ per formula unit, formation energy -1390 kJ/mol

### Cs3TbCl6
Space group Fm-3m (No. 225), 40 atoms in the conventional cell
Cell: a = 11.617 Å
Cs ×8 at 0.7500 0.7500 0.2500; neighbours 12 Cl at 4.12 Å
Cs ×4 at 0.0000 0.5000 0.5000; neighbours 6 Cl at 3.18 Å
Tb ×4 at 0.0000 0.5000 0.0000; neighbours 6 Cl at 2.62 Å
Cl ×24 at 0.7259 0.5000 0.5000; neighbours 1 Tb at 2.62 Å, 5 Cs at 3.18–4.12 Å
Volume 392.0 Å³ per formula unit, formation energy -2344 kJ/mol
Same arrangement of atoms: Rb3InBr6, Na3AlCl6, Rb3PrF6, Na3GaF6